## SnXP2O8 in P2_1/m (No. 11): X = V, Cr, Mn, Fe, Co and Ni (calculated, ±3 kJ/mol per atom)

compound,a (Å),b (Å),c (Å),β (°),volume per formula unit (Å³),X–O distance (Å),energy of formation (kJ/mol)
SnVP2O8,4.880,5.818,9.887,90.4,140.4,2.06,−2702
SnCrP2O8,4.897,5.954,9.875,91.3,143.9,1.98,−2647
SnMnP2O8,4.907,5.910,9.951,90.5,144.3,2.05,−2728
SnFeP2O8,4.895,5.873,9.816,90.9,141.1,1.97,−2583
SnCoP2O8,4.850,5.830,9.809,90.5,138.7,1.98,−2542
SnNiP2O8,4.814,5.774,9.771,90.2,135.8,1.96,−2527


## JTe in P6_3/mmc (No. 194): J = Co, Rh and Ir (±0.03 eV per atom)

| compound | a (Å) | c (Å) | J–Te distance (Å) | formation energy (eV per formula unit) |
| --- | --- | --- | --- | --- |
| CoTe | 3.899 | 5.350 | 2.62 | -0.32 |
| RhTe | 3.996 | 5.651 | 2.71 | -0.70 |
| IrTe | 4.047 | 5.588 | 2.72 | 0.17 |


## JTe6O13 in R-3 (No. 148): J = Mn, Fe, Co, Ni and Zn (±0.7 kcal/mol per atom)

compound,a (Å),c (Å),volume per formula unit (Å³),J–O distance (Å),formation energy from the elements (kcal/mol)
MnTe6O13,10.185,19.112,286.2,2.12,-578
FeTe6O13,10.147,18.911,281.0,2.08,-545
CoTe6O13,10.111,18.903,279.0,2.06,-535
NiTe6O13,10.092,18.795,276.3,2.04,-531
ZnTe6O13,10.113,18.915,279.2,2.06,-557


## RTh6Br15 in Im-3m (No. 229): R = Mn, Fe, Co and Ni (±0.9 kcal/mol per atom)

compound,a (Å),volume per formula unit (Å³),energy of formation (kcal/mol)
MnTh6Br15,11.458,752.1,-856
FeTh6Br15,11.458,752.0,-873
CoTh6Br15,11.472,755.0,-886
NiTh6Br15,11.475,755.5,-874